## Lowest-energy products of mixtures of solids, 0 K (computed)

RuTe2 + W: no products of lower energy found
AgBr + Tc: no products of lower energy found

---

MgO + PbO2: no products of lower energy found
NbCl5 + PCl3: no products of lower energy found
Tl2O3 + 3 Ca = 2 Tl + 3 CaO   −358 ± 4 kcal/mol
BiCl3 + Ac = Bi + AcCl3   −172 ± 2 kcal/mol
AsCl5 + WCl6: no products of lower energy found
2 PbSe + Zr = 2 Pb + ZrSe2   −58 ± 4 kcal/mol

---

YbCl3 + Pd: no products of lower energy found
9 Yb2Se3 + 4 Bi = Bi4Se3 + 6 Yb3Se4   -0.45 ± 1.5 eV
9 P2S3 + 27 Mn = 4 MnP4 + 21 MnS + 2 MnPS3   -53.07 ± 1.4 eV
SmN + NH3: no products of lower energy found
HCl + VCl5: no products of lower energy found
Nd2S3 + CuS = NdS2 + CuNdS2   -0.23 ± 0.16 eV

---

ScN + In: no products of lower energy found
3 V2O5 + 10 Nd = 6 V + 5 Nd2O3   -1033 ± 14 kcal/mol
BeBr2 + SnBr2: no products of lower energy found